## Crystal structure (calculated, ±0.03 eV/atom)

Sr2Cu2AlMoO7
Space group Cm (No. 8), 52 atoms in the conventional cell
Cell: a = 7.396 Å, b = 22.891 Å, c = 5.319 Å, β = 133.93 °
Sr ×4 at 0.7314 0.6037 0.9713
Sr ×4 at 0.7485 0.8928 0.0264
Al ×4 at 0.2335 0.7512 0.9622
Cu ×4 at 0.2307 0.6926 0.4710
Cu ×4 at 0.2338 0.8088 0.4686
Mo ×2 at 0.8152 0.5000 0.4593
Mo ×2 at 0.1806 0.5000 0.5542
O ×2 at 0.5657 0.5000 0.9650
O ×2 at 0.6936 0.0000 0.9343
O ×4 at 0.5545 0.6940 0.6146
O ×4 at 0.5504 0.8006 0.9694
O ×4 at 0.9068 0.6970 0.3182
O ×4 at 0.9083 0.8061 0.9682
O ×4 at 0.7709 0.5810 0.5244
O ×4 at 0.7015 0.9221 0.4381
Volume 162.1 Å³ per formula unit, formation energy -2.138 eV/atom


## Crystal structure (±0.7 kcal/mol per atom)

### SrCuF4
Space group I4/mcm (No. 140), 24 atoms in the conventional cell
Cell: a = 5.617 Å, c = 10.614 Å
Sr ×4; neighbours 8 F at 2.48 Å
Cu ×4; neighbours 4 F at 1.89 Å
F ×16; neighbours 1 Cu at 1.89 Å, 2 Sr at 2.48 Å
Volume 83.7 Å³ per formula unit, formation energy -425 kcal/mol
Same arrangement of atoms: PdPbF4, CaCrF4, NaAgF4, LiAgF4